Relaxed crystal structures (computed, machine-learned potential, ±5 kJ/mol per atom)

MgMn6O6F6
Space group P-1 (No. 2), 19 atoms in the conventional cell
Cell: a = 5.016 Å, b = 5.803 Å, c = 7.593 Å, α = 95.42 °, β = 91.49 °, γ = 99.47 °
Mg ×1; neighbours 4 F at 1.95–1.98 Å, 2 O at 2.02 Å
Mn ×1; neighbours 2 F at 2.06 Å, 4 O at 2.20–2.30 Å
Mn ×2; neighbours 3 O at 1.86–1.96 Å, 3 F at 2.06–2.28 Å, 1 Mn at 2.82 Å
Mn ×2; neighbours 3 O at 1.87–1.97 Å, 3 F at 1.98–2.58 Å
Mn ×1; neighbours 4 F at 2.02–2.12 Å, 2 O at 2.12 Å
O ×2; neighbours 3 Mn at 1.87–2.30 Å, 1 Mg at 2.02 Å
O ×2; neighbours 3 Mn at 1.88–2.20 Å
O ×2; neighbours 3 Mn at 1.86–1.97 Å
F ×2; neighbours 3 Mn at 1.98–2.20 Å
F ×2; neighbours 1 Mg at 1.95 Å, 3 Mn at 2.02–2.58 Å
F ×2; neighbours 1 Mg at 1.98 Å, 3 Mn at 2.06–2.12 Å
Volume 216.8 Å³ per formula unit, formation energy -4323 kJ/mol

Ce3GeS2
Space group Immm (No. 71), 12 atoms in the conventional cell
Cell: a = 4.181 Å, b = 5.877 Å, c = 12.459 Å
Ce ×4; neighbours 4 S at 2.94 Å, 2 Ge at 2.96 Å
Ce ×2; neighbours 4 S at 2.93 Å, 2 Ge at 2.94 Å
Ge ×2; neighbours 6 Ce at 2.94–2.96 Å
S ×4; neighbours 6 Ce at 2.93 Å
Volume 153.1 Å³ per formula unit, formation energy -1113 kJ/mol

Cs2HgCl4
Space group P2_1/c (No. 14), 56 atoms in the conventional cell
Cell: a = 9.634 Å, b = 7.365 Å, c = 26.893 Å, β = 91.28 °
Cs ×4; neighbours 9 Cl at 3.42–3.75 Å
Cs ×4; neighbours 8 Cl at 3.36–3.56 Å
Cs ×4; neighbours 9 Cl at 3.37–4.00 Å
Cs ×4; neighbours 9 Cl at 3.44–4.16 Å
Hg ×4; neighbours 4 Cl at 2.42–2.55 Å
Hg ×4; neighbours 4 Cl at 2.44–2.50 Å
Cl ×4; neighbours 1 Hg at 2.42 Å, 3 Cs at 3.42–3.45 Å
Cl ×4; neighbours 1 Hg at 2.51 Å, 5 Cs at 3.44–3.74 Å
Cl ×4; neighbours 1 Hg at 2.55 Å, 5 Cs at 3.48–3.80 Å
Cl ×4; neighbours 1 Hg at 2.46 Å, 5 Cs at 3.41–3.86 Å
Cl ×4; neighbours 1 Hg at 2.44 Å, 4 Cs at 3.37–4.16 Å
Cl ×4; neighbours 1 Hg at 2.49 Å, 5 Cs at 3.53–4.00 Å
Cl ×4; neighbours 1 Hg at 2.50 Å, 4 Cs at 3.36–3.61 Å
Cl ×4; neighbours 1 Hg at 2.49 Å, 4 Cs at 3.37–3.64 Å
Volume 238.5 Å³ per formula unit, formation energy -1147 kJ/mol

LiTiVO4
Space group Imma (No. 74), 28 atoms in the conventional cell
Cell: a = 5.849 Å, b = 5.886 Å, c = 8.253 Å
Li ×4; neighbours 6 O at 2.17 Å
Ti ×4; neighbours 6 O at 1.96–1.98 Å
V ×4; neighbours 6 O at 1.97–2.03 Å
O ×8; neighbours 1 Ti at 1.96 Å, 2 V at 1.97 Å, 1 Li at 2.18 Å
O ×8; neighbours 2 Ti at 1.98 Å, 1 V at 2.03 Å, 2 Li at 2.17 Å
Volume 71.0 Å³ per formula unit, formation energy -1864 kJ/mol

Zn2SmAsO2
Space group Cm (No. 8), 12 atoms in the conventional cell
Cell: a = 12.145 Å, b = 4.035 Å, c = 4.277 Å, β = 105.82 °
Sm ×2; neighbours 4 O at 2.22–2.28 Å, 3 As at 3.44–3.47 Å
Zn ×2; neighbours 1 O at 1.90 Å, 2 As at 2.37 Å
Zn ×2; neighbours 2 O at 2.18 Å, 2 As at 2.42–2.47 Å
As ×2; neighbours 4 Zn at 2.37–2.47 Å, 3 Sm at 3.44–3.47 Å
O ×2; neighbours 2 Zn at 2.18 Å, 2 Sm at 2.27 Å
O ×2; neighbours 1 Zn at 1.90 Å, 2 Sm at 2.22 Å
Volume 100.8 Å³ per formula unit, formation energy -1040 kJ/mol

TiTaFe2
Space group Fm-3m (No. 225), 16 atoms in the conventional cell
Cell: a = 6.029 Å
Ta ×4; neighbours 8 Fe at 2.61 Å, 6 Ti at 3.01 Å
Ti ×4; neighbours 8 Fe at 2.61 Å, 6 Ta at 3.01 Å
Fe ×8; neighbours 4 Ti at 2.61 Å, 4 Ta at 2.61 Å, 6 Fe at 3.01 Å
Volume 54.8 Å³ per formula unit, formation energy -86 kJ/mol

Pb3Fe2N4
Space group C2/c (No. 15), 36 atoms in the conventional cell
Cell: a = 14.799 Å, b = 8.249 Å, c = 5.563 Å, β = 111.76 °
Fe ×8; neighbours 4 N at 1.87–1.94 Å, 1 Fe at 2.46 Å
Pb ×8; neighbours 3 N at 2.33–2.44 Å
Pb ×4; neighbours 2 N at 2.43 Å
N ×8; neighbours 2 Fe at 1.90–1.94 Å, 2 Pb at 2.43 Å
N ×8; neighbours 2 Fe at 1.87–1.90 Å, 2 Pb at 2.33–2.35 Å
Volume 157.7 Å³ per formula unit, formation energy 449 kJ/mol

UI4
Space group C2/c (No. 15), 20 atoms in the conventional cell
Cell: a = 13.824 Å, b = 8.408 Å, c = 7.449 Å, β = 90.40 °
U ×4; neighbours 6 I at 2.87–3.11 Å
I ×8; neighbours 2 U at 3.05–3.11 Å
I ×8; neighbours 1 U at 2.87 Å
Volume 216.4 Å³ per formula unit, formation energy -522 kJ/mol